Isostructural Nb4RSe8, R = V, Mn, Fe, Co and Ni, P6_3/mmc (No. 194) (calculated, from a machine-learned potential, ±0.03 eV/atom)

- Nb4VSe8: a 6.891 Å, c 12.656 Å, volume per formula unit 260.3 Å³, R–Se distance 2.52 Å, formation energy -1.068 eV/atom
- Nb4MnSe8: a 6.918 Å, c 13.040 Å, volume per formula unit 270.3 Å³, R–Se distance 2.61 Å, formation energy -1.043 eV/atom
- Nb4FeSe8: a 6.906 Å, c 12.661 Å, volume per formula unit 261.5 Å³, R–Se distance 2.54 Å, formation energy -0.955 eV/atom
- Nb4CoSe8: a 6.893 Å, c 12.324 Å, volume per formula unit 253.6 Å³, R–Se distance 2.47 Å, formation energy -0.956 eV/atom
- Nb4NiSe8: a 6.895 Å, c 12.373 Å, volume per formula unit 254.7 Å³, R–Se distance 2.49 Å, formation energy -0.954 eV/atom


Median bond lengths in relaxed crystals

| bond | neighbours | average length, median (Å) | average length, middle 80% (Å) | crystals | example |
| --- | --- | --- | --- | --- | --- |
| Nb(V)–Se | 4 | 2.41 | 2.40–2.43 | 4 | K3NbSe4 |